Crystal structure (calculated, machine-learned potential, ±3 kJ/mol per atom)

### LiCr3O4
Space group C2/m (No. 12), 16 atoms in the conventional cell
Cell: a = 8.108 Å, b = 6.295 Å, c = 3.051 Å, β = 91.80 °
Li ×2 at 0.5000 0.0000 0.0000; neighbours 6 O at 2.07–2.35 Å
Cr ×4 at 0.7500 0.2500 0.5000; neighbours 6 O at 2.04–2.36 Å
Cr ×2 at 0.0000 0.0000 0.0000; neighbours 6 O at 2.01–2.04 Å
O ×4 at 0.5000 0.7154 0.5000; neighbours 4 Cr at 2.04 Å, 2 Li at 2.35 Å
O ×4 at 0.2467 0.0000 0.0760; neighbours 5 Cr at 2.01–2.36 Å, 1 Li at 2.07 Å
Volume 77.8 Å³ per formula unit, formation energy -1567 kJ/mol

### Li3Cr2P3O12
Space group C2/c (No. 15), 80 atoms in the conventional cell
Cell: a = 11.497 Å, b = 12.102 Å, c = 6.257 Å, β = 114.02 °
Li ×4 at 0.0000 0.2890 0.7500
Li ×4 at 0.0000 0.5000 0.5000
Li ×4 at 0.0000 0.9566 0.2500
Cr ×8 at 0.7156 0.3382 0.1329
P ×8 at 0.2616 0.6028 0.3686
P ×4 at 0.0000 0.7106 0.7500
O ×8 at 0.9564 0.7833 0.5292
O ×8 at 0.7254 0.6781 0.3244
O ×8 at 0.6596 0.4957 0.1063
O ×8 at 0.6681 0.3357 0.3980
O ×8 at 0.1231 0.4157 0.8056
O ×8 at 0.1021 0.6327 0.7361
Volume 198.8 Å³ per formula unit, formation energy -4930 kJ/mol